Mixtures of solids and their lowest-energy products at 0 K (computed)

Np2O5 + 5 Ca ⟶ 2 Np + 5 CaO   -10.38 ± 0.2 eV
SnS + RuS2: no products of lower energy found

Np2O5 + WO3: no products of lower energy found
Pm2O3 + Hg: no products of lower energy found
SnO2 + PdO: no products of lower energy found
PbSe + Cs2Se: no products of lower energy found
2 HfI4 + Ti → 2 HfI3 + TiI2   -36 ± 20 kJ/mol
Au2O3 + 3 Co → 2 Au + 3 CoO   -667 ± 15 kJ/mol

Relaxed crystal structures (±0.07 eV per atom)

### NpP3
Space group P6_3/mmc (No. 194), 8 atoms in the conventional cell
Cell: a = 5.528 Å, c = 5.314 Å
Np ×2 at 0.6667 0.3333 0.2500
P ×6 at 0.8080 0.1920 0.7500
Volume 70.3 Å³ per formula unit, formation energy -2.26 eV per formula unit

### CoH14N5O9
Space group P2_1/c (No. 14), 116 atoms in the conventional cell
Cell: a = 9.305 Å, b = 9.407 Å, c = 14.141 Å, β = 130.49 °
Co ×4 at 0.8673 0.4528 0.3734
H ×4 at 0.8685 0.4751 0.1953
H ×4 at 0.6558 0.5041 0.1428
H ×4 at 0.8191 0.6274 0.2249
H ×4 at 0.7178 0.2294 0.3594
H ×4 at 0.5590 0.3219 0.2332
H ×4 at 0.7218 0.2358 0.2432
H ×4 at 0.5548 0.5722 0.2503
H ×4 at 0.7231 0.6689 0.3730
H ×4 at 0.6317 0.5305 0.3898
H ×4 at 0.0824 0.1207 0.6806
H ×4 at 0.2802 0.1428 0.8117
H ×4 at 0.0605 0.2374 0.4199
H ×4 at 0.0911 0.3415 0.3472
H ×4 at 0.1299 0.6126 0.4541
N ×4 at 0.7946 0.5202 0.2177
N ×4 at 0.6976 0.2927 0.2932
N ×4 at 0.6716 0.5688 0.3424
N ×4 at 0.2305 0.0290 0.5406
N ×4 at 0.5850 0.3136 0.5219
O ×4 at 0.1463 0.1683 0.7593
O ×4 at 0.0678 0.3382 0.4063
O ×4 at 0.0391 0.6060 0.4666
O ×4 at 0.0736 0.0516 0.4344
O ×4 at 0.3262 0.9232 0.5579
O ×4 at 0.2896 0.1119 0.6278
O ×4 at 0.7513 0.3346 0.6198
O ×4 at 0.5269 0.3749 0.4231
O ×4 at 0.4779 0.2336 0.5208
Volume 235.3 Å³ per formula unit, formation energy -19.09 eV per formula unit

### CuCrVS4
Space group Imma (No. 74), 28 atoms in the conventional cell
Cell: a = 6.804 Å, b = 7.032 Å, c = 9.849 Å
V ×4 at 0.7500 0.7500 0.2500
Cr ×4 at 0.5000 0.0000 0.5000
Cu ×4 at 0.0000 0.2500 0.3723
S ×8 at 0.0000 0.9879 0.2430
S ×8 at 0.7366 0.2500 0.5087
Volume 117.8 Å³ per formula unit, formation energy -5.91 eV per formula unit

### Zr2PdAu
Space group Fmmm (No. 69), 16 atoms in the conventional cell
Cell: a = 5.910 Å, b = 6.450 Å, c = 7.770 Å
Zr ×8 at 0.2500 0.2500 0.7500
Pd ×4 at 0.0000 0.5000 0.5000
Au ×4 at 0.5000 0.0000 0.0000
Volume 74.0 Å³ per formula unit, formation energy -2.14 eV per formula unit

### Ca3La5Mn7FeO24
Space group P1 (No. 1), 40 atoms in the conventional cell
Cell: a = 5.429 Å, b = 7.651 Å, c = 10.862 Å, α = 89.92 °, β = 89.73 °, γ = 89.92 °
Ca ×1 at 0.4702 0.7506 0.2515
Ca ×1 at 0.4664 0.7491 0.7546
Ca ×1 at 0.0370 0.2509 0.0035
La ×1 at 0.9749 0.7493 0.4981
La ×1 at 0.9790 0.7497 0.9968
La ×1 at 0.5289 0.2508 0.2422
La ×1 at 0.5157 0.2496 0.7543
La ×1 at 0.0194 0.2497 0.5015
Mn ×1 at 0.0034 0.9983 0.2472
Mn ×1 at 0.9965 0.9991 0.7523
Mn ×1 at 0.9970 0.5007 0.7523
Mn ×1 at 0.5029 0.5019 0.0004
Mn ×1 at 0.5026 0.9978 0.0006
Mn ×1 at 0.4976 0.5019 0.4995
Mn ×1 at 0.0029 0.5027 0.2473
Fe ×1 at 0.4975 0.9956 0.4994
O ×1 at 0.9970 0.2483 0.2796
O ×1 at 0.9814 0.2479 0.7841
O ×1 at 0.7857 0.4662 0.1081
O ×1 at 0.7781 0.0317 0.6136
O ×1 at 0.7970 0.0351 0.1104
O ×1 at 0.7694 0.4673 0.6113
O ×1 at 0.7256 0.9660 0.3567
O ×1 at 0.7216 0.5357 0.3624
O ×1 at 0.7178 0.9607 0.8569
O ×1 at 0.7187 0.5385 0.8603
O ×1 at 0.5098 0.7501 0.0337
O ×1 at 0.5012 0.7439 0.5354
O ×1 at 0.4982 0.2555 0.4675
O ×1 at 0.4916 0.2496 0.9749
O ×1 at 0.2842 0.4721 0.1376
O ×1 at 0.2837 0.0286 0.1423
O ×1 at 0.2666 0.4606 0.6347
O ×1 at 0.2650 0.0392 0.6390
O ×1 at 0.2141 0.9712 0.3882
O ×1 at 0.2217 0.5296 0.3894
O ×1 at 0.2159 0.9724 0.8851
O ×1 at 0.2291 0.5272 0.8881
O ×1 at 0.0165 0.7528 0.2193
O ×1 at 0.0183 0.7521 0.7200
Volume 451.2 Å³ per formula unit, formation energy -113.03 eV per formula unit

### Li2FeO2F
Space group Cc (No. 9), 24 atoms in the conventional cell
Cell: a = 5.217 Å, b = 8.563 Å, c = 5.129 Å, β = 113.43 °
Li ×4 at 0.5071 0.7520 0.7435
Li ×4 at 0.4764 0.0822 0.7785
Fe ×4 at 0.5341 0.6020 0.2452
O ×4 at 0.2238 0.9258 0.4993
O ×4 at 0.7496 0.2435 0.0039
F ×4 at 0.7590 0.9187 0.9794
Volume 52.6 Å³ per formula unit, formation energy -13.75 eV per formula unit